# Relaxed crystal structures (computed, from a machine-learned potential, ±0.05 eV/atom)

NbPdSi
Space group Pnma (No. 62), 12 atoms in the conventional cell
Cell: a = 6.420 Å, b = 3.743 Å, c = 7.411 Å
Nb ×4 at 0.0272 0.7500 0.8349; neighbours 5 Si at 2.68–2.74 Å, 6 Pd at 2.90–3.05 Å, 6 Nb at 3.10–3.74 Å
Si ×4 at 0.7314 0.2500 0.8703; neighbours 4 Pd at 2.41–2.49 Å, 5 Nb at 2.68–2.74 Å
Pd ×4 at 0.3518 0.2500 0.9375; neighbours 4 Si at 2.41–2.49 Å, 2 Pd at 2.83 Å, 6 Nb at 2.90–3.05 Å
Volume 44.5 Å³ per formula unit, formation energy -0.738 eV/atom

NbPdTe5
Space group Pnma (No. 62), 28 atoms in the conventional cell
Cell: a = 15.510 Å, b = 3.709 Å, c = 12.973 Å
Nb ×4 at 0.8409 0.7500 0.7497; neighbours 8 Te at 2.83–2.94 Å, 2 Nb at 3.71 Å
Te ×4 at 0.9418 0.2500 0.6323; neighbours 1 Pd at 2.71 Å, 2 Nb at 2.87 Å, 1 Te at 3.20 Å
Te ×4 at 0.0072 0.7500 0.8513; neighbours 2 Pd at 2.66 Å, 1 Nb at 2.90 Å, 2 Te at 3.23 Å
Te ×4 at 0.3451 0.2500 0.5850; neighbours 2 Nb at 2.84 Å, 4 Te at 3.23–3.27 Å
Te ×4 at 0.7354 0.2500 0.6433; neighbours 1 Pd at 2.70 Å, 2 Nb at 2.83 Å, 1 Te at 3.20 Å
Te ×4 at 0.6771 0.7500 0.8636; neighbours 2 Pd at 2.67 Å, 1 Nb at 2.94 Å, 2 Te at 3.27 Å
Pd ×4 at 0.5903 0.2500 0.7577; neighbours 6 Te at 2.66–2.71 Å
Volume 186.5 Å³ per formula unit, formation energy -0.415 eV/atom

ZrNb2Pd9
Space group I4/mmm (No. 139), 24 atoms in the conventional cell
Cell: a = 3.898 Å, c = 23.946 Å
Zr ×2 at 0.5000 0.5000 0.5000; neighbours 12 Pd at 2.76–2.84 Å, 4 Zr at 3.90 Å
Nb ×4 at 0.0000 0.0000 0.6669; neighbours 12 Pd at 2.75–2.79 Å, 4 Nb at 3.90 Å
Pd ×8 at 0.5000 0.0000 0.5861; neighbours 2 Nb at 2.75 Å, 8 Pd at 2.76–2.84 Å, 2 Zr at 2.84 Å
Pd ×4 at 0.0000 0.5000 0.7500; neighbours 8 Pd at 2.76 Å, 4 Nb at 2.79 Å
Pd ×2 at 0.0000 0.0000 0.5000; neighbours 4 Zr at 2.76 Å, 8 Pd at 2.84 Å
Pd ×4 at 0.5000 0.5000 0.6681; neighbours 4 Nb at 2.76 Å, 8 Pd at 2.77 Å
Volume 182.0 Å³ per formula unit, formation energy -0.602 eV/atom

Pr3NbSb5
Space group P6_3/mcm (No. 193), 18 atoms in the conventional cell
Cell: a = 9.348 Å, c = 6.166 Å
Pr ×6 at 0.0000 0.3818 0.7500; neighbours 9 Sb at 3.16–3.36 Å, 10 Pr at 3.79–5.05 Å, 2 Nb at 3.89 Å
Nb ×2 at 0.0000 0.0000 0.5000; neighbours 6 Sb at 2.87 Å, 2 Nb at 3.08 Å, 6 Pr at 3.89 Å
Sb ×6 at 0.0000 0.7414 0.7500; neighbours 2 Nb at 2.87 Å, 5 Pr at 3.16–3.36 Å
Sb ×4 at 0.6667 0.3333 0.5000; neighbours 2 Sb at 3.08 Å, 6 Pr at 3.30 Å
Volume 233.3 Å³ per formula unit, formation energy -1.053 eV/atom
Same arrangement of atoms: Ce3NbSb5, U3TiGe5, Pr3TiSb5, Ce3HfSb5

Nb3Pt
Space group Pm-3n (No. 223), 8 atoms in the conventional cell
Cell: a = 5.146 Å
Nb ×6 at 0.2500 0.0000 0.5000; neighbours 10 Nb at 2.57–3.15 Å, 4 Pt at 2.88 Å
Pt ×2 at 0.0000 0.0000 0.0000; neighbours 12 Nb at 2.88 Å
Volume 68.1 Å³ per formula unit, formation energy -0.433 eV/atom
Same arrangement of atoms: Zr3Sn, Ti3As, Nb3Al, PtTl3

NbPt3
Space group Pmmn (No. 59), 8 atoms in the conventional cell, origin choice 2
Cell: a = 4.559 Å, b = 5.527 Å, c = 4.859 Å
Nb ×2 at 0.7500 0.2500 0.1592; neighbours 12 Pt at 2.76–2.82 Å, 4 Nb at 3.90 Å
Pt ×4 at 0.7500 0.5004 0.6651; neighbours 8 Pt at 2.76–2.81 Å, 4 Nb at 2.77–2.82 Å
Pt ×2 at 0.2500 0.2500 0.8397; neighbours 4 Nb at 2.76 Å, 8 Pt at 2.77–2.81 Å
Volume 61.2 Å³ per formula unit, formation energy -0.690 eV/atom

NbPt4
Space group R-3m (No. 166), 15 atoms in the conventional cell
Cell: a = 2.783 Å, c = 34.307 Å
Nb ×3 at 0.0000 0.0000 0.0000; neighbours 6 Pt at 2.77 Å, 6 Nb at 2.78 Å
Pt ×6 at 0.3333 0.6667 0.0659; neighbours 3 Nb at 2.77 Å, 9 Pt at 2.78–2.82 Å
Pt ×6 at 0.6667 0.3333 0.1335; neighbours 12 Pt at 2.78–2.82 Å
Volume 76.7 Å³ per formula unit, formation energy -0.231 eV/atom
Same arrangement of atoms: OsPt4, ReCo4, Mg4Sc, Ag4Al

NbPt2
Space group Immm (No. 71), 6 atoms in the conventional cell
Cell: a = 2.794 Å, b = 3.951 Å, c = 8.423 Å
Nb ×2 at 0.5000 0.0000 0.0000; neighbours 10 Pt at 2.79–2.82 Å, 4 Nb at 2.79–3.95 Å
Pt ×4 at 0.5000 0.0000 0.3351; neighbours 7 Pt at 2.78–2.81 Å, 5 Nb at 2.79–2.82 Å
Volume 46.5 Å³ per formula unit, formation energy -0.727 eV/atom